## Crystal structures of Rb2Nb2Si2O11 (computed, ±11 kJ/mol)

a) P4_122, 260.3 Å³ per formula unit, relative energy 0.0 kJ/mol; a = 7.308 Å, c = 38.983 Å
   Rb: 10 to 14 O at 2.72–3.76 Å
   Nb: 6 O at 1.83–2.07 Å
   Si: 4 O at 1.61–1.63 Å
   O: 0 to 2 Si at 1.61–1.63 Å, 0 to 2 Nb at 1.83–2.07 Å, 1 to 3 Rb at 2.72–3.76 Å, 0 to 1 O at 1.21 Å

b) P4_322, 260.3 Å³ per formula unit, relative energy 0.0 kJ/mol; a = 7.308 Å, c = 38.982 Å
   Rb: 10 to 14 O at 2.72–3.76 Å
   Nb: 6 O at 1.83–2.07 Å
   Si: 4 O at 1.61–1.63 Å
   O: 0 to 2 Si at 1.61–1.63 Å, 0 to 2 Nb at 1.83–2.07 Å, 1 to 3 Rb at 2.72–3.76 Å, 0 to 1 O at 1.21 Å